## Crystal structures of LiMg6B (computed, ±1.2 kcal/mol)

1) Amm2, 155.9 Å³ per formula unit, relative energy 0.0 kcal/mol
   Li: 2 B at 2.31 Å, 8 Mg at 2.67–3.08 Å
   Mg: 2 B at 2.51 Å, 10 Mg at 3.00–3.42 Å, 1 Li at 3.08 Å
   Mg: 10 Mg at 2.94–3.36 Å
   Mg: 1 B at 2.50 Å, 2 Li at 2.67 Å, 9 Mg at 2.94–3.36 Å
   Mg: 2 Li at 2.94 Å, 10 Mg at 3.00–3.42 Å
   B: 2 Li at 2.31 Å, 6 Mg at 2.50 Å
2) Amm2, 159.2 Å³ per formula unit, relative energy 4.4 kcal/mol
   Li: 8 Mg at 2.79–3.22 Å
   Mg: 1 B at 2.43 Å, 8 Mg at 2.94–3.22 Å, 2 Li at 3.16–3.22 Å
   Mg: 2 B at 2.71 Å, 8 Mg at 2.93–3.38 Å
   Mg: 2 Li at 2.79 Å, 8 Mg at 2.94–3.38 Å
   Mg: 2 B at 2.42 Å, 2 Li at 2.79 Å, 6 Mg at 2.94 Å
   B: 8 Mg at 2.42–2.71 Å